# Crystal structures (computed, from a machine-learned potential, ±5 kJ/mol per atom)

### LiCaPb
Space group P-6m2 (No. 187), 9 atoms in the conventional cell
Cell: a = 4.893 Å, c = 10.873 Å
Li ×2; neighbours 4 Pb at 2.86–3.34 Å, 6 Ca at 3.21–3.52 Å
Li ×1; neighbours 3 Pb at 2.83 Å, 6 Ca at 3.35 Å
Ca ×2; neighbours 6 Li at 3.21–3.35 Å, 6 Pb at 3.35–3.44 Å, 2 Ca at 3.61–3.63 Å
Ca ×1; neighbours 6 Pb at 3.28 Å, 6 Li at 3.52 Å, 2 Ca at 3.63 Å
Pb ×2; neighbours 3 Li at 2.86 Å, 6 Ca at 3.28–3.44 Å, 1 Pb at 3.33 Å
Pb ×1; neighbours 5 Li at 2.83–3.34 Å, 6 Ca at 3.35 Å
Volume 75.2 Å³ per formula unit, formation energy -163 kJ/mol

### K2MoBr4
Space group I4/mmm (No. 139), 28 atoms in the conventional cell
Cell: a = 10.540 Å, c = 8.052 Å
K ×8; neighbours 8 Br at 3.33–3.34 Å
Mo ×4; neighbours 1 Mo at 2.12 Å, 4 Br at 2.60 Å
Br ×16; neighbours 1 Mo at 2.60 Å, 4 K at 3.33–3.34 Å
Volume 223.6 Å³ per formula unit, formation energy -945 kJ/mol

### US2
Space group P-62m (No. 189), 9 atoms in the conventional cell
Cell: a = 7.225 Å, c = 4.016 Å
U ×2; neighbours 9 S at 2.72–2.98 Å
U ×1; neighbours 9 S at 2.74–2.92 Å
S ×3; neighbours 5 U at 2.92–2.98 Å
S ×3; neighbours 4 U at 2.72–2.74 Å
Volume 60.5 Å³ per formula unit, formation energy -529 kJ/mol
Same arrangement of atoms: BaCl2, Na2O, USe2, BaI2

### B2CN
Space group Pmma (No. 51), 8 atoms in the conventional cell
Cell: a = 2.496 Å, b = 2.533 Å, c = 7.893 Å
B ×2; neighbours 2 N at 1.55 Å, 2 C at 1.66 Å
B ×2; neighbours 2 N at 1.53 Å, 2 B at 1.84 Å
C ×2; neighbours 2 C at 1.49 Å, 2 B at 1.66 Å
N ×2; neighbours 4 B at 1.53–1.55 Å
Volume 24.9 Å³ per formula unit, formation energy -191 kJ/mol

### YC9Br3O12
Space group P-1 (No. 2), 50 atoms in the conventional cell
Cell: a = 6.641 Å, b = 10.022 Å, c = 14.074 Å, α = 73.73 °, β = 83.98 °, γ = 85.90 °
Y ×2; neighbours 7 O at 2.24–2.68 Å, 1 Br at 3.05 Å
C ×2; neighbours 1 O at 1.26 Å, 2 C at 1.39–1.53 Å
C ×2; neighbours 1 O at 1.25 Å, 2 C at 1.40–1.53 Å
C ×2; neighbours 1 O at 1.26 Å, 2 C at 1.39–1.54 Å
C ×2; neighbours 2 C at 1.39 Å, 1 Br at 1.88 Å
C ×2; neighbours 1 O at 1.26 Å, 2 C at 1.39–1.53 Å
C ×2; neighbours 2 C at 1.39 Å, 1 Br at 1.87 Å
C ×2; neighbours 1 O at 1.25 Å, 2 C at 1.39–1.54 Å
C ×2; neighbours 2 C at 1.39 Å, 1 Br at 1.88 Å
C ×2; neighbours 1 O at 1.26 Å, 2 C at 1.39–1.53 Å
Br ×2; neighbours 1 C at 1.87 Å
Br ×2; neighbours 1 C at 1.88 Å
Br ×2; neighbours 1 C at 1.88 Å, 1 Y at 3.05 Å
O ×2
O ×2; neighbours 1 O at 1.29 Å, 1 Y at 2.68 Å
O ×2; neighbours 1 C at 1.26 Å, 1 Y at 2.24 Å
O ×2; neighbours 1 C at 1.26 Å, 1 Y at 2.32 Å
O ×2; neighbours 1 C at 1.25 Å, 1 Y at 2.35 Å
O ×2; neighbours 1 O at 1.21 Å
O ×2; neighbours 1 O at 1.21 Å
O ×2; neighbours 1 O at 1.25 Å
O ×2; neighbours 1 C at 1.26 Å, 1 Y at 2.29 Å
O ×2; neighbours 1 C at 1.26 Å, 1 Y at 2.28 Å
O ×2; neighbours 1 C at 1.25 Å, 1 Y at 2.32 Å
O ×2; neighbours 2 O at 1.25–1.29 Å
Volume 446.7 Å³ per formula unit, formation energy -1078 kJ/mol

### Na6CaHf3Si4S2O24
Space group P1 (No. 1), 120 atoms in the conventional cell
Cell: a = 9.024 Å, b = 9.047 Å, c = 22.725 Å, α = 89.50 °, β = 89.60 °, γ = 60.18 °
Na: neighbours 4 to 8 O at 2.22–3.01 Å
Ca: neighbours 6 O at 2.20–2.46 Å
Hf: neighbours 6 O at 1.93–2.43 Å
Si: neighbours 4 O at 1.57–1.66 Å
S: neighbours 4 O at 1.45–1.49 Å
O: neighbours 0 to 1 S at 1.45–1.49 Å, 0 to 1 Ca at 2.20–2.46 Å, 0 to 4 Na at 2.22–3.01 Å, 0 to 1 Si at 1.57–1.66 Å, 0 to 1 Hf at 1.93–2.43 Å
Volume 536.5 Å³ per formula unit, formation energy -10927 kJ/mol